## Relaxed crystal structures (calculated, ±0.05 eV/atom)

ScSb
Space group Fm-3m (No. 225), 8 atoms in the conventional cell
Cell: a = 5.824 Å
Sc ×4 at 0.0000 0.0000 0.5000
Sb ×4 at 0.5000 0.5000 0.0000
Volume 49.4 Å³ per formula unit, formation energy -1.093 eV/atom

Sc2Sb
Space group P4/nmm (No. 129), 6 atoms in the conventional cell, origin choice 2
Cell: a = 4.187 Å, c = 7.751 Å
Sc ×2 at 0.2500 0.7500 0.0000
Sc ×2 at 0.7500 0.7500 0.3442
Sb ×2 at 0.7500 0.7500 0.7204
Volume 67.9 Å³ per formula unit, formation energy -0.877 eV/atom

ScSb3
Space group P6_3/mmc (No. 194), 8 atoms in the conventional cell
Cell: a = 6.386 Å, c = 5.581 Å
Sc ×2 at 0.6667 0.3333 0.2500
Sb ×6 at 0.3536 0.1768 0.7500
Volume 98.6 Å³ per formula unit, formation energy -0.240 eV/atom